Polymorphs of LiMnHP3O10 (calculated, from a machine-learned potential, ±2 kcal/mol)

1) Pca2_1, 202.3 Å³ per formula unit, relative energy 2.9 kcal/mol; a = 12.263 Å, b = 4.873 Å, c = 13.542 Å
   Li: 3 O at 1.87–2.13 Å
   Mn: 6 O at 1.86–2.25 Å
   P: 4 O at 1.48–1.62 Å
   H: 1 O at 0.98 Å
   O: 1 to 2 P at 1.48–1.62 Å, 0 to 1 Mn at 1.86–2.25 Å, 0 to 1 H at 0.98 Å, 0 to 1 Li at 1.87–2.13 Å
2) P1, 189.8 Å³ per formula unit, relative energy 0.0 kcal/mol; a = 4.824 Å, b = 8.629 Å, c = 9.238 Å, α = 99.1 °, β = 90.5 °, γ = 90.8 °
   Li: 3 to 4 O at 1.91–2.34 Å
   Mn: 6 O at 1.86–2.38 Å
   P: 4 O at 1.47–1.66 Å
   H: 1 O at 0.97–1.01 Å
   O: 1 to 2 P at 1.47–1.66 Å, 0 to 1 Mn at 1.86–2.38 Å, 0 to 1 Li at 1.91–2.34 Å, 0 to 1 H at 0.97–1.01 Å
3) P1, 225.0 Å³ per formula unit, relative energy 6.7 kcal/mol; a = 6.144 Å, b = 6.181 Å, c = 6.463 Å, α = 71.2 °, β = 75.7 °, γ = 83.4 °
   Li: 3 O at 1.89–2.05 Å
   Mn: 6 O at 1.88–2.13 Å
   P: 4 O at 1.48–1.62 Å
   H: 1 O at 1.00 Å
   O: 1 to 2 P at 1.48–1.62 Å, 0 to 1 Mn at 1.88–2.13 Å, 0 to 1 Li at 1.89–2.05 Å, 0 to 1 H at 1.00 Å